Relaxed crystal structure (calculated, machine-learned potential, ±0.03 eV/atom)

### PrBi7Ti6O24
Space group P1 (No. 1), 38 atoms in the conventional cell
Cell: a = 5.384 Å, b = 5.410 Å, c = 16.613 Å, α = 80.75 °, β = 89.98 °, γ = 89.78 °
Pr ×1; neighbours 12 O at 2.40–3.34 Å
Ti ×1; neighbours 6 O at 1.84–2.08 Å
Ti ×1; neighbours 6 O at 1.84–2.07 Å
Ti ×1; neighbours 6 O at 1.79–2.26 Å
Ti ×1; neighbours 6 O at 1.74–2.41 Å
Ti ×1; neighbours 6 O at 1.77–2.25 Å
Ti ×1; neighbours 6 O at 1.74–2.41 Å
Bi ×1; neighbours 6 O at 2.19–2.67 Å
Bi ×1; neighbours 6 O at 2.18–2.50 Å
Bi ×1; neighbours 6 O at 2.20–2.72 Å
Bi ×1; neighbours 6 O at 2.19–2.52 Å
Bi ×1; neighbours 6 O at 2.26–2.49 Å
Bi ×1; neighbours 8 O at 2.26–2.77 Å
Bi ×1; neighbours 6 O at 2.23–2.53 Å
O ×1; neighbours 2 Ti at 1.84–2.07 Å, 1 Bi at 2.52 Å, 1 Pr at 2.62 Å
O ×1; neighbours 2 Ti at 1.84–2.06 Å, 1 Pr at 2.55 Å, 1 Bi at 2.76 Å
O ×1; neighbours 2 Ti at 1.85–2.05 Å, 2 Bi at 2.44–2.77 Å, 1 Pr at 3.34 Å
O ×1; neighbours 2 Ti at 1.84–2.08 Å, 1 Pr at 2.47 Å, 1 Bi at 2.77 Å
O ×1; neighbours 1 Ti at 1.79 Å, 2 Bi at 2.45–2.47 Å
O ×1; neighbours 1 Ti at 1.74 Å, 2 Bi at 2.60–2.67 Å
O ×1; neighbours 1 Ti at 1.77 Å, 2 Bi at 2.48–2.52 Å
O ×1; neighbours 1 Ti at 1.74 Å, 2 Bi at 2.56–2.72 Å
O ×1; neighbours 2 Ti at 1.94–2.04 Å, 2 Bi at 2.37–2.49 Å
O ×1; neighbours 2 Ti at 1.92–2.01 Å, 1 Bi at 2.45 Å, 1 Pr at 2.48 Å
O ×1; neighbours 2 Ti at 1.95–2.03 Å, 2 Bi at 2.30–2.53 Å
O ×1; neighbours 2 Ti at 1.94–2.10 Å, 1 Bi at 2.39 Å, 1 Pr at 2.40 Å
O ×1; neighbours 4 Bi at 2.20–2.48 Å
O ×1; neighbours 4 Bi at 2.19–2.38 Å
O ×1; neighbours 4 Bi at 2.19–2.50 Å
O ×1; neighbours 4 Bi at 2.18–2.41 Å
O ×1; neighbours 2 Ti at 1.98–2.26 Å, 1 Bi at 2.27 Å, 2 Pr at 2.43–3.01 Å
O ×1; neighbours 2 Ti at 1.96–2.41 Å, 2 Bi at 2.28–2.37 Å
O ×1; neighbours 2 Ti at 1.96–2.25 Å, 1 Bi at 2.31 Å, 2 Pr at 2.48–2.99 Å
O ×1; neighbours 2 Ti at 1.97–2.41 Å, 2 Bi at 2.23–2.45 Å
O ×1; neighbours 2 Ti at 1.86–1.99 Å, 1 Pr at 2.51 Å
O ×1; neighbours 2 Ti at 1.92–2.00 Å, 1 Bi at 2.25 Å
O ×1; neighbours 2 Ti at 1.93–2.01 Å, 1 Bi at 2.26 Å, 1 Pr at 3.16 Å
O ×1; neighbours 2 Ti at 1.91–2.02 Å, 1 Bi at 2.26 Å
Volume 477.6 Å³ per formula unit, formation energy -2.403 eV/atom